## Relaxed crystal structure (computed, ±0.7 kcal/mol per atom)

### Na5La2Ga2P5SO24
Space group P1 (No. 1), 117 atoms in the conventional cell
Cell: a = 8.611 Å, b = 8.735 Å, c = 22.901 Å, α = 88.06 °, β = 89.32 °, γ = 61.86 °
Na: neighbours 4 to 9 O at 2.15–2.98 Å
La: neighbours 7 to 9 O at 2.29–3.38 Å
Ga: neighbours 4 to 6 O at 1.81–2.10 Å
P: neighbours 4 O at 1.49–1.57 Å
S: neighbours 4 O at 1.44–1.53 Å
O: neighbours 0 to 1 S at 1.44–1.53 Å, 0 to 1 Ga at 1.81–2.10 Å, 0 to 1 P at 1.49–1.57 Å, 0 to 3 Na at 2.15–2.98 Å, 0 to 2 La at 2.29–3.38 Å
Volume 506.0 Å³ per formula unit, formation energy -2361 kcal/mol

* * *

## Relaxed crystal structures (±0.05 eV per atom)

### ScRh2Sb
Space group Fm-3m (No. 225), 16 atoms in the conventional cell
Cell: a = 6.376 Å
Sc ×4 at 0.0000 0.0000 0.5000; neighbours 8 Rh at 2.76 Å, 6 Sb at 3.19 Å
Sb ×4 at 0.0000 0.0000 0.0000; neighbours 8 Rh at 2.76 Å, 6 Sc at 3.19 Å
Rh ×8 at 0.2500 0.7500 0.2500; neighbours 4 Sb at 2.76 Å, 4 Sc at 2.76 Å, 6 Rh at 3.19 Å
Volume 64.8 Å³ per formula unit, formation energy -3.42 eV per formula unit
Same arrangement of atoms: TiRh2Al, MgGdCd2, Ti2TcNi, SrLaZr2

### GaTi2N
Space group P6_3/mmc (No. 194), 8 atoms in the conventional cell
Cell: a = 2.995 Å, c = 13.256 Å
Ti ×4 at 0.3333 0.6667 0.5871; neighbours 3 N at 2.08 Å, 3 Ga at 2.77 Å, 3 Ti at 2.88 Å
Ga ×2 at 0.3333 0.6667 0.2500; neighbours 6 Ti at 2.77 Å, 6 Ga at 2.99 Å
N ×2 at 0.0000 0.0000 0.0000; neighbours 6 Ti at 2.08 Å
Volume 51.5 Å³ per formula unit, formation energy -5.02 eV per formula unit